# Relaxed crystal structures (computed, machine-learned potential, ±1.2 kcal/mol per atom)

LiH3O2
Space group C2/m (No. 12), 24 atoms in the conventional cell
Cell: a = 7.388 Å, b = 8.239 Å, c = 3.137 Å, β = 110.13 °
Li ×4; neighbours 4 O at 1.94 Å
H ×8; neighbours 1 O at 1.00 Å
H ×4; neighbours 1 O at 0.97 Å
O ×4; neighbours 2 H at 1.00 Å, 2 Li at 1.95 Å
O ×4; neighbours 1 H at 0.97 Å, 2 Li at 1.94 Å
Volume 44.8 Å³ per formula unit, formation energy -199 kcal/mol

Li4HP5O15
Space group P-1 (No. 2), 50 atoms in the conventional cell
Cell: a = 6.558 Å, b = 7.214 Å, c = 11.373 Å, α = 72.30 °, β = 83.85 °, γ = 85.58 °
Li ×2; neighbours 6 O at 2.02–2.23 Å
Li ×2; neighbours 5 O at 1.97–2.28 Å
Li ×2; neighbours 4 O at 1.87–2.00 Å
Li ×2; neighbours 6 O at 2.03–2.38 Å
P ×2; neighbours 4 O at 1.48–1.61 Å
P ×2; neighbours 4 O at 1.49–1.60 Å
P ×2; neighbours 4 O at 1.48–1.57 Å
P ×2; neighbours 4 O at 1.48–1.62 Å
P ×2; neighbours 4 O at 1.48–1.59 Å
H ×2; neighbours 1 O at 1.03 Å
O ×2; neighbours 1 P at 1.49 Å, 1 Li at 2.09 Å
O ×2; neighbours 1 H at 1.03 Å, 1 P at 1.54 Å, 1 Li at 2.18 Å
O ×2; neighbours 1 P at 1.48 Å, 2 Li at 2.00–2.06 Å
O ×2; neighbours 2 P at 1.57–1.59 Å
O ×2; neighbours 2 P at 1.56–1.61 Å
O ×2; neighbours 2 P at 1.59 Å
O ×2; neighbours 2 P at 1.57–1.62 Å
O ×2; neighbours 2 P at 1.60 Å
O ×2; neighbours 1 P at 1.48 Å, 3 Li at 1.92–2.28 Å
O ×2; neighbours 1 P at 1.48 Å, 3 Li at 2.10–2.38 Å
O ×2; neighbours 1 P at 1.49 Å, 3 Li at 1.97–2.32 Å
O ×2; neighbours 1 P at 1.48 Å, 2 Li at 1.97–2.03 Å
O ×2; neighbours 1 P at 1.48 Å, 2 Li at 1.96–2.09 Å
O ×2; neighbours 1 P at 1.48 Å, 2 Li at 1.87–2.00 Å
O ×2; neighbours 1 P at 1.48 Å, 2 Li at 2.02–2.07 Å
Volume 254.6 Å³ per formula unit, formation energy -1425 kcal/mol